# Relaxed crystal structures (calculated, ±1.2 kcal/mol per atom)

### Nb3Si
Space group P4_2/n (No. 86), 32 atoms in the conventional cell, origin choice 2
Cell: a = 10.193 Å, c = 5.183 Å
Nb ×8 at 0.1045 0.2676 0.5231
Nb ×8 at 0.0613 0.5359 0.2362
Nb ×8 at 0.6654 0.1518 0.2828
Si ×8 at 0.5442 0.7793 0.9702
Volume 67.3 Å³ per formula unit, formation energy -43 kcal/mol

### Nb5Si3
Space group I4/mcm (No. 140), 32 atoms in the conventional cell
Cell: a = 6.555 Å, c = 11.840 Å
Nb ×16 at 0.8343 0.6657 0.3508
Nb ×4 at 0.0000 0.0000 0.5000
Si ×8 at 0.1295 0.6295 0.5000
Si ×4 at 0.5000 0.5000 0.2500
Volume 127.2 Å³ per formula unit, formation energy -134 kcal/mol

### Nb3Si
Space group Cmmm (No. 65), 8 atoms in the conventional cell
Cell: a = 3.450 Å, b = 4.569 Å, c = 8.499 Å
Nb ×4 at 0.0000 0.0000 0.2731
Nb ×2 at 0.0000 0.5000 0.0000
Si ×2 at 0.5000 0.0000 0.5000
Volume 67.0 Å³ per formula unit, formation energy -20 kcal/mol

* * *

# Relaxed crystal structures (±0.05 eV per atom)

### NbSi2
Space group P6_222 (No. 180), 9 atoms in the conventional cell
Cell: a = 4.778 Å, c = 6.572 Å
Nb ×3 at 0.0000 0.5000 0.1667; neighbours 10 Si at 2.61–2.82 Å, 4 Nb at 3.24 Å
Si ×6 at 0.8405 0.6810 0.5000; neighbours 3 Si at 2.56–2.64 Å, 5 Nb at 2.61–2.82 Å
Volume 43.3 Å³ per formula unit, formation energy -1.66 eV per formula unit

### Nb5Si3
Space group P6_3/mcm (No. 193), 16 atoms in the conventional cell
Cell: a = 7.531 Å, c = 5.232 Å
Nb ×6 at 0.7511 0.0000 0.7500; neighbours 5 Si at 2.60–2.83 Å, 10 Nb at 3.16–3.25 Å
Nb ×4 at 0.6667 0.3333 0.5000; neighbours 8 Nb at 2.62–3.16 Å, 6 Si at 2.66 Å
Si ×6 at 0.6064 0.0000 0.2500; neighbours 9 Nb at 2.60–2.83 Å
Volume 128.5 Å³ per formula unit, formation energy -5.00 eV per formula unit

### Nb3Si
Space group I-4 (No. 82), 32 atoms in the conventional cell
Cell: a = 10.256 Å, c = 5.126 Å
Nb ×8 at 0.5828 0.9020 0.4872; neighbours 2 Si at 2.59–2.70 Å, 12 Nb at 2.63–3.27 Å
Nb ×8 at 0.3574 0.4845 0.7373; neighbours 4 Si at 2.59–2.67 Å, 11 Nb at 2.89–3.63 Å
Nb ×8 at 0.6911 0.7837 0.0029; neighbours 3 Si at 2.59–2.89 Å, 11 Nb at 2.89–3.63 Å
Si ×8 at 0.2913 0.4727 0.2331; neighbours 9 Nb at 2.59–2.89 Å
Volume 67.4 Å³ per formula unit, formation energy -1.76 eV per formula unit